## Crystal structure (calculated, machine-learned potential, ±0.7 kcal/mol per atom)

### MgMo2WTe2Se2S2
Space group P3m1 (No. 156), 10 atoms in the conventional cell
Cell: a = 3.308 Å, c = 22.298 Å
Mg ×1 at 0.6667 0.3333 0.8607; neighbours 1 Se at 2.84 Å, 1 Te at 3.12 Å
Te ×1 at 0.6667 0.3333 0.5513; neighbours 3 W at 2.69 Å, 6 Te at 3.31 Å
Te ×1 at 0.6667 0.3333 0.7209; neighbours 3 W at 2.68 Å, 1 Mg at 3.12 Å, 6 Te at 3.31 Å
Mo ×1 at 0.3333 0.6667 0.0623; neighbours 6 Se at 2.53 Å
Mo ×1 at 0.6667 0.3333 0.3408; neighbours 6 S at 2.44 Å
W ×1 at 0.3333 0.6667 0.6363; neighbours 6 Te at 2.68 Å, 6 W at 3.31 Å
Se ×1 at 0.6667 0.3333 0.9879; neighbours 3 Mo at 2.53 Å, 1 Mg at 2.84 Å
Se ×1 at 0.6667 0.3333 0.1365; neighbours 3 Mo at 2.53 Å
S ×1 at 0.3333 0.6667 0.4086; neighbours 3 Mo at 2.44 Å
S ×1 at 0.3333 0.6667 0.2730; neighbours 3 Mo at 2.44 Å
Volume 211.3 Å³ per formula unit, formation energy -111 kcal/mol

## Crystal structures (±3 kJ/mol per atom)

### NaMn4As3O12
Space group Cc (No. 9), 80 atoms in the conventional cell
Cell: a = 12.192 Å, b = 13.084 Å, c = 6.783 Å, β = 115.39 °
Na ×4 at 0.9987 0.5038 0.2456
Mn ×4 at 0.0029 0.2334 0.2572
Mn ×4 at 0.7846 0.3474 0.3630
Mn ×4 at 0.2168 0.6550 0.6295
Mn ×4 at 0.4807 0.5064 0.0519
As ×4 at 0.0018 0.7961 0.2492
As ×4 at 0.2294 0.6111 0.1300
As ×4 at 0.7711 0.3867 0.8625
O ×4 at 0.0991 0.8816 0.2202
O ×4 at 0.9042 0.1122 0.7626
O ×4 at 0.2193 0.6844 0.3226
O ×4 at 0.7855 0.3129 0.6735
O ×4 at 0.8434 0.5018 0.3827
O ×4 at 0.1573 0.5003 0.6103
O ×4 at 0.3816 0.5928 0.2039
O ×4 at 0.6199 0.4012 0.7903
O ×4 at 0.8418 0.3294 0.1083
O ×4 at 0.1604 0.6686 0.8859
O ×4 at 0.0412 0.7255 0.4746
O ×4 at 0.9600 0.2775 0.5260
Volume 244.4 Å³ per formula unit, formation energy -3717 kJ/mol

### Tl2Hg2PdCl8
Space group C2/m (No. 12), 26 atoms in the conventional cell
Cell: a = 11.218 Å, b = 6.641 Å, c = 9.628 Å, β = 108.69 °
Tl ×4 at 0.6027 0.0000 0.8364
Hg ×4 at 0.8658 0.0000 0.5991
Pd ×2 at 0.5000 0.5000 0.0000
Cl ×8 at 0.3625 0.7424 0.8704
Cl ×4 at 0.6497 0.0000 0.4949
Cl ×4 at 0.0830 0.0000 0.6948
Volume 339.8 Å³ per formula unit, formation energy -1102 kJ/mol